Isostructural Zn3J2Si4O14, J = Cr, Mn, Fe and Ni, C2/c (No. 15) (calculated, from a machine-learned potential, ±0.03 eV/atom)

- Zn3Cr2Si4O14: a 16.120 Å, b 7.566 Å, c 9.675 Å, β 121.9 °, formation energy -2.573 eV/atom
- Zn3Mn2Si4O14: a 16.412 Å, b 7.636 Å, c 9.762 Å, β 123.1 °, formation energy -2.528 eV/atom
- Zn3Fe2Si4O14: a 16.197 Å, b 7.679 Å, c 9.688 Å, β 122.3 °, formation energy -2.435 eV/atom
- Zn3Ni2Si4O14: a 16.349 Å, b 7.480 Å, c 9.640 Å, β 123.0 °, formation energy -2.272 eV/atom


Isostructural AuE3, E = Al, Ga and In, I4/mmm (No. 139) (±1.2 kcal/mol per atom)

| compound | a (Å) | c (Å) | volume per formula unit (Å³) | shortest distance from E (Å) | formation energy from the elements (kcal/mol) |
| --- | --- | --- | --- | --- | --- |
| AuAl3 | 4.015 | 8.039 | 64.8 | 2.84 | -6 |
| AuGa3 | 4.166 | 7.975 | 69.2 | 2.88 | 2 |
| AuIn3 | 4.480 | 8.822 | 88.5 | 3.14 | 0 |


Isostructural Ba2YG3O8, G = Ti, Mn, Fe, Ni and Cu, P4/mmm (No. 123) (±0.03 eV per atom)

- Ba2YTi3O8: a 3.947 Å, c 11.365 Å, energy of formation −46.75 eV per formula unit
- Ba2YMn3O8: a 3.896 Å, c 11.539 Å, energy of formation −38.45 eV per formula unit
- Ba2YFe3O8: a 3.902 Å, c 11.748 Å, energy of formation −36.35 eV per formula unit
- Ba2YNi3O8: a 3.842 Å, c 11.400 Å, energy of formation −29.56 eV per formula unit
- Ba2YCu3O8: a 3.863 Å, c 11.458 Å, energy of formation −26.57 eV per formula unit